# Relaxed crystal structure (calculated, from a machine-learned potential, ±0.05 eV per atom)

### Mg149Pd
Space group P-6m2 (No. 187), 150 atoms in the conventional cell
Cell: a = 15.863 Å, c = 15.511 Å
Mg ×6; neighbours 12 Mg at 3.15–3.28 Å
Mg ×6; neighbours 11 Mg at 3.00–3.28 Å, 1 Pd at 3.04 Å
Mg ×3; neighbours 12 Mg at 3.15–3.20 Å
Mg ×3; neighbours 12 Mg at 3.16–3.20 Å
Mg ×3; neighbours 12 Mg at 3.15–3.22 Å
Mg ×3; neighbours 12 Mg at 3.16–3.21 Å
Mg ×6; neighbours 1 Pd at 3.03 Å, 11 Mg at 3.04–3.26 Å
Mg ×12; neighbours 12 Mg at 3.15–3.21 Å
Mg ×6; neighbours 12 Mg at 3.16–3.20 Å
Mg ×6; neighbours 12 Mg at 3.16–3.19 Å
Mg ×12; neighbours 12 Mg at 3.16–3.18 Å
Mg ×2; neighbours 12 Mg at 3.17 Å
Mg ×6; neighbours 12 Mg at 3.15–3.19 Å
Mg ×2; neighbours 12 Mg at 3.16–3.19 Å
Mg ×12; neighbours 12 Mg at 3.15–3.26 Å
Mg ×12; neighbours 12 Mg at 3.16–3.18 Å
Mg ×6; neighbours 12 Mg at 3.16–3.18 Å
Mg ×6; neighbours 12 Mg at 3.17 Å
Mg ×6; neighbours 12 Mg at 3.17 Å
Mg ×6; neighbours 12 Mg at 3.15–3.18 Å
Mg ×3; neighbours 12 Mg at 3.17–3.19 Å
Mg ×3; neighbours 12 Mg at 3.17–3.19 Å
Mg ×6; neighbours 12 Mg at 3.17 Å
Mg ×6; neighbours 12 Mg at 3.17–3.19 Å
Mg ×1; neighbours 12 Mg at 3.17 Å
Mg ×3; neighbours 12 Mg at 3.17 Å
Mg ×3; neighbours 12 Mg at 3.17 Å
Pd ×1; neighbours 12 Mg at 3.03 Å
Volume 3380.1 Å³ per formula unit, formation energy -1.11 eV per formula unit
Same arrangement of atoms: NaMg149, Mg149Al, Mg149Sb, Mg149Tb